## Cr–O compounds (computed, ±3 kJ/mol per atom of the compound)

compound  O per Cr  formation energy per Cr (kJ/mol)  formation energy per O (kJ/mol)
Cr2O3     1.50      -567                              -378
CrO2      2.00      -587                              -293
Cr2O5     2.50      -585                              -234
Cr3O8     2.67      -577                              -217
CrO3      3.00      -587                              -196

2 Cr2O3 + O2 → 4 CrO2: -80 ± 20 kJ/mol, or -40 per O
6 Cr2O5 + O2 -> 4 Cr3O8: 88 ± 80 kJ/mol, or 44 per O
2 Cr3O8 + O2 -> 6 CrO3: -55 ± 50 kJ/mol, or -28 per O

* * *

## Isostructural QCrO3, Q = Gd, Tb, Ho, Er and Tm, Pnma (No. 62) (±0.03 eV/atom)

{"compound": "GdCrO3", "a (Å)": "5.523", "b (Å)": "7.570", "c (Å)": "5.288", "volume per formula unit (Å³)": "55.3", "Q–O distance (Å)": "2.26", "formation energy (eV/atom)": "−3.174"}
{"compound": "TbCrO3", "a (Å)": "5.524", "b (Å)": "7.543", "c (Å)": "5.259", "volume per formula unit (Å³)": "54.8", "Q–O distance (Å)": "2.24", "formation energy (eV/atom)": "−3.184"}
{"compound": "HoCrO3", "a (Å)": "5.522", "b (Å)": "7.507", "c (Å)": "5.215", "volume per formula unit (Å³)": "54.0", "Q–O distance (Å)": "2.22", "formation energy (eV/atom)": "−3.202"}
{"compound": "ErCrO3", "a (Å)": "5.519", "b (Å)": "7.492", "c (Å)": "5.196", "volume per formula unit (Å³)": "53.7", "Q–O distance (Å)": "2.21", "formation energy (eV/atom)": "−3.212"}
{"compound": "TmCrO3", "a (Å)": "5.512", "b (Å)": "7.474", "c (Å)": "5.181", "volume per formula unit (Å³)": "53.4", "Q–O distance (Å)": "2.19", "formation energy (eV/atom)": "−3.203"}

* * *

## Cr3O polymorphs (±7 meV/atom)

1) P-1, 42.9 Å³ per formula unit, relative energy 0 meV/atom; a = 4.458 Å, b = 4.813 Å, c = 4.967 Å, α = 66.7 °, β = 71.3 °, γ = 62.9 °
   Cr (0.046, 0.273, 0.693): 2 O at 1.95–2.24 Å, 3 Cr at 2.23–2.50 Å
   Cr (0.703, 0.937, 0.714): 2 O at 1.96–2.09 Å, 3 Cr at 2.34–2.55 Å
   Cr (0.667, 0.412, 0.259): 2 O at 2.02 Å, 3 Cr at 2.48–2.55 Å
   O (0.338, 0.810, 0.010): 6 Cr at 1.95–2.24 Å
2) R-3c, 43.6 Å³ per formula unit, relative energy 85 meV/atom; a = 4.753 Å, c = 13.368 Å
   Cr (0.989, 0.333, 0.083): 2 O at 1.96 Å
   O (0.333, 0.667, 0.167): 6 Cr at 1.96 Å

* * *

## Relaxed crystal structures (±0.03 eV/atom)

Cr4O9
Space group P4/n (No. 85), 26 atoms in the conventional cell, origin choice 2
Cell: a = 8.292 Å, c = 4.554 Å
Cr ×8 at 0.9623 0.1557 0.3749
O ×2 at 0.7500 0.2500 0.5000
O ×8 at 0.8366 0.4709 0.9705
O ×8 at 0.4649 0.1421 0.5031
Volume 156.6 Å³ per formula unit, formation energy -1.737 eV/atom

---

Cr2O3
Space group C2/c (No. 15), 20 atoms in the conventional cell
Cell: a = 9.398 Å, b = 6.151 Å, c = 5.135 Å, β = 114.19 °
Cr ×8 at 0.8497 0.1063 0.9355
O ×8 at 0.7428 0.1187 0.1852
O ×4 at 0.5000 0.4237 0.2500
Volume 67.7 Å³ per formula unit, formation energy -1.942 eV/atom

---

Cr2O3
Space group P1 (No. 1), 80 atoms in the conventional cell
Cell: a = 8.481 Å, b = 9.123 Å, c = 10.975 Å, α = 102.32 °, β = 94.16 °, γ = 94.71 °
Cr: neighbours 5 to 6 O at 1.84–2.25 Å, 0 to 3 Cr at 2.44–2.59 Å
O: neighbours 3 to 5 Cr at 1.84–2.25 Å
Volume 51.5 Å³ per formula unit, formation energy -2.037 eV/atom

* * *

## Solid-state reactions, energies at 0 K

2 CrO3 + MgO = MgCr2O7   -61 ± 16 kJ/mol
Zr3N4 + Ca3N2 = 3 CaZrN2   -379 ± 40 kJ/mol
5 Sb2O3 + P2O5 = 2 Sb5PO10   -207 ± 50 kJ/mol

* * *

## Average Li voltages between lowest structures, 0 K (±0.13 V)

composition without Li: CrO2, CrO3, CrO4, CrO4
step: CrO2 to LiCrO2, CrO3 to Li2CrO3, Li2CrO4 to Li3CrO4, Li3CrO4 to Li4CrO4
Li per unit of it: 0 to 1, 0 to 2, 2 to 3, 3 to 4
voltage against Li metal (V): 3.57, 3.69, 2.93, 2.15

* * *

## Cr5O12 polymorphs (±3 kcal/mol)

1) Pbcn, 199.6 Å³ per formula unit, relative energy 0.0 kcal/mol; a = 11.992 Å, b = 8.179 Å, c = 8.142 Å
   Cr: 4 to 6 O at 1.56–2.00 Å
   O: 1 to 3 Cr at 1.56–2.00 Å
2) Pbcn, 238.2 Å³ per formula unit, relative energy 8.2 kcal/mol; a = 12.069 Å, b = 8.875 Å, c = 8.896 Å
   Cr: 4 to 6 O at 1.64–1.95 Å
   O: 2 Cr at 1.64–1.95 Å

* * *

## Cr2O5 polymorphs (±5 kJ/mol)

A) P2_1, 96.1 Å³ per formula unit, relative energy 30.4 kJ/mol; a = 4.877 Å, b = 9.165 Å, c = 8.602 Å, β = 90.2 °
   Cr: 4 to 6 O at 1.63–2.10 Å
   O: 2 Cr at 1.63–2.10 Å

B) Pmmn, 90.2 Å³ per formula unit, relative energy 0.0 kJ/mol; a = 3.594 Å, b = 10.887 Å, c = 4.611 Å
   Cr: 5 O at 1.56–1.90 Å
   O: 1 to 3 Cr at 1.56–1.90 Å

C) Pmc2_1, 90.2 Å³ per formula unit, relative energy 96.5 kJ/mol; a = 3.142 Å, b = 6.994 Å, c = 8.209 Å
   Cr: 4 to 5 O at 1.55–1.97 Å
   O: 1 to 2 Cr at 1.55–1.97 Å